CaCd3O4 polymorphs (computed, ±1.2 kcal/mol)

A) Cmmm, 103.4 Å³ per formula unit, relative energy 0.0 kcal/mol
   Ca: 6 O at 2.35 Å
   Cd: 6 O at 2.34 Å
   Cd: 6 O at 2.34 Å
   O: 5 Cd at 2.34 Å, 1 Ca at 2.35 Å
   O: 4 Cd at 2.34 Å, 2 Ca at 2.35 Å
B) P4/mmm, 103.6 Å³ per formula unit, relative energy 0.4 kcal/mol
   Ca: 6 O at 2.35 Å
   Cd: 6 O at 2.31–2.36 Å
   Cd: 6 O at 2.31–2.35 Å
   O: 5 Cd at 2.31–2.35 Å, 1 Ca at 2.36 Å
   O: 4 Ca at 2.35 Å, 2 Cd at 2.36 Å
   O: 6 Cd at 2.31–2.35 Å